Relaxed crystal structures (computed, ±1.2 kcal/mol per atom)

### FeCo9
Space group P-1 (No. 2), 10 atoms in the conventional cell
Cell: a = 4.308 Å, b = 4.973 Å, c = 5.571 Å, α = 77.09 °, β = 74.99 °, γ = 73.24 °
Fe ×1; neighbours 14 Co at 2.49–3.50 Å
Co ×1; neighbours 10 Co at 2.46–2.51 Å, 2 Fe at 2.49 Å
Co ×2; neighbours 11 Co at 2.46–2.50 Å, 1 Fe at 2.51 Å
Co ×2; neighbours 11 Co at 2.46–2.51 Å, 1 Fe at 2.50 Å
Co ×2; neighbours 11 Co at 2.46–2.51 Å, 2 Fe at 2.51–3.50 Å
Co ×2; neighbours 10 Co at 2.46–2.53 Å, 2 Fe at 2.49 Å
Volume 108.9 Å³ per formula unit, formation energy 0 kcal/mol

---

### Ce8Re13B12
Space group R-3m (No. 166), 99 atoms in the conventional cell
Cell: a = 10.610 Å, c = 14.478 Å
Ce ×6; neighbours 6 B at 2.77 Å, 4 Ce at 3.06–4.18 Å, 9 Re at 3.20–3.37 Å
Ce ×18; neighbours 6 B at 2.77–3.12 Å, 10 Re at 3.01–3.37 Å, 3 Ce at 3.06–3.11 Å
Re ×3; neighbours 6 Re at 2.80 Å, 6 Ce at 3.07 Å
Re ×18; neighbours 4 B at 2.19–2.23 Å, 3 Re at 2.50–2.80 Å, 7 Ce at 3.28–3.37 Å
Re ×18; neighbours 2 B at 2.22 Å, 6 Re at 2.67–3.05 Å, 5 Ce at 3.01–3.37 Å
B ×18; neighbours 1 B at 1.87 Å, 4 Re at 2.19–2.22 Å, 4 Ce at 2.84–3.12 Å
B ×18; neighbours 3 B at 1.82–1.87 Å, 2 Re at 2.23 Å, 4 Ce at 2.77 Å
Volume 470.5 Å³ per formula unit, formation energy -308 kcal/mol

---

### Li6CoMn3O10
Space group Cm (No. 8), 40 atoms in the conventional cell
Cell: a = 23.834 Å, b = 2.828 Å, c = 5.138 Å, β = 91.46 °
Li ×2; neighbours 6 O at 2.03–2.16 Å
Li ×2; neighbours 5 O at 1.92–2.20 Å
Li ×2; neighbours 6 O at 2.00–2.48 Å
Li ×2; neighbours 6 O at 1.96–2.21 Å
Li ×2; neighbours 6 O at 2.04–2.41 Å
Li ×2; neighbours 6 O at 2.01–2.15 Å
Mn ×2; neighbours 6 O at 1.83–2.03 Å
Mn ×2; neighbours 6 O at 1.76–2.15 Å
Mn ×2; neighbours 6 O at 1.92–2.21 Å
Co ×2; neighbours 5 O at 1.76–2.10 Å
O ×2; neighbours 3 Mn at 1.94–2.21 Å, 3 Li at 2.11–2.13 Å
O ×2; neighbours 1 Mn at 1.83 Å, 2 Li at 2.03 Å, 2 Co at 2.10 Å
O ×2; neighbours 1 Co at 1.76 Å, 5 Li at 1.95–2.11 Å
O ×2; neighbours 2 Mn at 1.89 Å, 4 Li at 2.05–2.23 Å
O ×2; neighbours 3 Mn at 1.92–2.15 Å, 3 Li at 2.15–2.21 Å
O ×2; neighbours 2 Mn at 1.88 Å, 3 Li at 2.05–2.20 Å
O ×2; neighbours 4 Li at 1.92–2.12 Å, 2 Co at 1.95 Å
O ×2; neighbours 1 Mn at 1.76 Å, 5 Li at 1.96–2.48 Å
O ×2; neighbours 3 Mn at 1.96–2.14 Å, 3 Li at 2.04–2.18 Å
O ×2; neighbours 3 Mn at 1.93–2.03 Å, 3 Li at 2.16–2.41 Å
Volume 173.1 Å³ per formula unit, formation energy -934 kcal/mol

---

### Hg2H10C3NCl5
Space group P-1 (No. 2), 42 atoms in the conventional cell
Cell: a = 6.091 Å, b = 9.857 Å, c = 10.636 Å, α = 94.41 °, β = 103.99 °, γ = 97.67 °
Hg ×2; neighbours 6 Cl at 2.31–3.20 Å
Hg ×2; neighbours 5 Cl at 2.35–3.08 Å
H ×2; neighbours 1 C at 1.09 Å
H ×2; neighbours 1 C at 1.08 Å
H ×2; neighbours 1 C at 1.09 Å
H ×2; neighbours 1 C at 1.09 Å
H ×2; neighbours 1 C at 1.09 Å
H ×2; neighbours 1 C at 1.09 Å
H ×2; neighbours 1 C at 1.09 Å
H ×2; neighbours 1 C at 1.09 Å
H ×2; neighbours 1 C at 1.09 Å
H ×2; neighbours 1 N at 1.03 Å
C ×2; neighbours 3 H at 1.08 Å, 1 N at 1.48 Å
C ×2; neighbours 3 H at 1.09 Å, 1 N at 1.49 Å
C ×2; neighbours 3 H at 1.09 Å, 1 N at 1.49 Å
N ×2; neighbours 1 H at 1.03 Å, 3 C at 1.48 Å
Cl ×2; neighbours 1 Hg at 2.35 Å
Cl ×2; neighbours 1 Hg at 2.31 Å
Cl ×2; neighbours 2 Hg at 2.32–3.20 Å
Cl ×2; neighbours 3 Hg at 2.43–3.14 Å
Cl ×2; neighbours 4 Hg at 2.53–3.08 Å
Volume 305.0 Å³ per formula unit, formation energy -219 kcal/mol

---

### Na2Cr3Se6
Space group C2/m (No. 12), 22 atoms in the conventional cell
Cell: a = 6.240 Å, b = 10.818 Å, c = 7.301 Å, β = 106.63 °
Na ×4; neighbours 6 Se at 2.94 Å
Cr ×2; neighbours 6 Se at 2.52 Å
Cr ×4; neighbours 6 Se at 2.52 Å
Se ×8; neighbours 3 Cr at 2.52 Å, 2 Na at 2.94 Å
Se ×4; neighbours 3 Cr at 2.52 Å, 2 Na at 2.94 Å
Volume 236.1 Å³ per formula unit, formation energy -225 kcal/mol

---

### CrRu2Ge
Space group Pmm2 (No. 25), 4 atoms in the conventional cell
Cell: a = 2.805 Å, b = 4.359 Å, c = 4.401 Å
Cr ×1; neighbours 6 Ru at 2.52–2.62 Å, 4 Ge at 2.73 Å, 2 Cr at 2.80 Å
Ge ×1; neighbours 6 Ru at 2.55–2.67 Å, 4 Cr at 2.73 Å, 2 Ge at 2.80 Å
Ru ×1; neighbours 2 Cr at 2.52 Å, 4 Ge at 2.55–2.67 Å, 6 Ru at 2.75–2.80 Å
Ru ×1; neighbours 2 Ge at 2.56 Å, 4 Cr at 2.60 Å, 6 Ru at 2.75–2.80 Å
Volume 53.8 Å³ per formula unit, formation energy -1 kcal/mol

---

### MnH16C4N8S4Cl2
Space group P4_2/n (No. 86), 140 atoms in the conventional cell
Cell: a = 13.583 Å, c = 8.966 Å
Mn ×4; neighbours 2 Cl at 2.51 Å, 4 S at 2.63–2.68 Å
H ×8; neighbours 1 N at 1.01 Å
H ×8; neighbours 1 N at 1.01 Å
H ×8; neighbours 1 N at 1.01 Å
H ×8; neighbours 1 N at 1.01 Å
H ×8; neighbours 1 N at 1.01 Å
H ×8; neighbours 1 N at 1.01 Å
H ×8; neighbours 1 N at 1.01 Å
H ×8; neighbours 1 N at 1.01 Å
C ×8; neighbours 2 N at 1.32 Å, 1 S at 1.72 Å
C ×8; neighbours 2 N at 1.32 Å, 1 S at 1.72 Å
S ×8; neighbours 1 C at 1.72 Å, 1 Mn at 2.68 Å
S ×8; neighbours 1 C at 1.72 Å, 1 Mn at 2.63 Å
N ×8; neighbours 2 H at 1.01 Å, 1 C at 1.33 Å
N ×8; neighbours 2 H at 1.01 Å, 1 C at 1.32 Å
N ×8; neighbours 2 H at 1.01 Å, 1 C at 1.32 Å
N ×8; neighbours 2 H at 1.01 Å, 1 C at 1.33 Å
Cl ×8; neighbours 1 Mn at 2.51 Å
Volume 413.5 Å³ per formula unit, formation energy -268 kcal/mol
Same arrangement of atoms: FeH16C4N8S4Cl2

---

### V2O3F
Space group Amm2 (No. 38), 48 atoms in the conventional cell
Cell: a = 11.812 Å, b = 6.284 Å, c = 6.712 Å
V ×4; neighbours 4 O at 1.92–1.99 Å, 2 F at 2.00 Å
V ×4; neighbours 4 O at 1.92–1.98 Å, 2 F at 2.02 Å
V ×2; neighbours 5 O at 1.72–1.94 Å, 1 F at 2.31 Å
V ×2; neighbours 5 O at 1.75–1.94 Å, 1 F at 2.27 Å
V ×4; neighbours 5 O at 1.73–1.94 Å, 1 F at 2.30 Å
O ×4; neighbours 3 V at 1.73–1.99 Å
O ×2; neighbours 3 V at 1.75–1.98 Å
O ×8; neighbours 3 V at 1.92–1.94 Å
O ×8; neighbours 3 V at 1.92–1.94 Å
O ×2; neighbours 3 V at 1.72–1.99 Å
F ×2; neighbours 3 V at 2.00–2.31 Å
F ×4; neighbours 3 V at 2.00–2.30 Å
F ×2; neighbours 3 V at 2.02–2.27 Å
Volume 62.3 Å³ per formula unit, formation energy -369 kcal/mol

CoMnFeP3O12 polymorphs (±12 kJ/mol)

A) Pmn2_1, 199.0 Å³ per formula unit, energy above the lowest 4.1 kJ/mol; a = 5.791 Å, b = 9.635 Å, c = 14.267 Å
   Mn: 6 O at 1.85–2.25 Å
   Fe: 6 O at 1.88–2.14 Å
   Co: 6 O at 1.83–2.14 Å
   P: 4 O at 1.50–1.57 Å
   O: 1 P at 1.50–1.57 Å, 0 to 1 Co at 1.83–2.14 Å, 0 to 1 Mn at 1.85–2.25 Å, 0 to 1 Fe at 1.88–2.14 Å

B) Pm, 199.5 Å³ per formula unit, energy above the lowest 0.0 kJ/mol; a = 9.639 Å, b = 5.797 Å, c = 14.280 Å, β = 90.6 °
   Mn: 6 O at 1.84–2.25 Å
   Fe: 6 O at 1.90–2.15 Å
   Co: 6 O at 1.84–2.11 Å
   P: 4 O at 1.50–1.56 Å
   O: 1 P at 1.50–1.56 Å, 0 to 2 Mn at 1.84–2.25 Å, 0 to 1 Fe at 1.90–2.15 Å, 0 to 2 Co at 1.84–2.11 Å

C) Pm, 199.6 Å³ per formula unit, energy above the lowest 1.0 kJ/mol; a = 9.639 Å, b = 5.801 Å, c = 14.281 Å, β = 90.3 °
   Mn: 6 O at 1.85–2.25 Å
   Fe: 6 O at 1.89–2.16 Å
   Co: 6 O at 1.84–2.13 Å
   P: 4 O at 1.50–1.56 Å
   O: 1 P at 1.50–1.56 Å, 0 to 2 Mn at 1.85–2.25 Å, 0 to 2 Fe at 1.89–2.16 Å, 0 to 2 Co at 1.84–2.13 Å

D) Pm, 199.2 Å³ per formula unit, energy above the lowest 2.4 kJ/mol; a = 9.635 Å, b = 5.795 Å, c = 14.275 Å, β = 90.3 °
   Mn: 6 O at 1.85–2.26 Å
   Fe: 6 O at 1.89–2.16 Å
   Co: 6 O at 1.83–2.11 Å
   P: 4 O at 1.50–1.56 Å
   O: 1 P at 1.50–1.56 Å, 0 to 2 Mn at 1.85–2.26 Å, 0 to 2 Fe at 1.89–2.16 Å, 0 to 2 Co at 1.83–2.11 Å

E) Pm, 199.2 Å³ per formula unit, energy above the lowest 3.4 kJ/mol; a = 9.633 Å, b = 5.795 Å, c = 14.273 Å, β = 90.3 °
   Mn: 6 O at 1.85–2.24 Å
   Fe: 6 O at 1.89–2.17 Å
   Co: 6 O at 1.84–2.13 Å
   P: 4 O at 1.51–1.56 Å
   O: 1 P at 1.51–1.56 Å, 0 to 2 Mn at 1.85–2.24 Å, 0 to 2 Fe at 1.89–2.17 Å, 0 to 2 Co at 1.84–2.13 Å

Li2CoFeO4 polymorphs (±1.2 kcal/mol)

a) R-3m, 67.1 Å³ per formula unit, energy above the lowest 0.0 kcal/mol; a = 2.866 Å, c = 28.309 Å
   Li (0.333, 0.667, 0.419): 6 O at 2.10 Å
   Fe (0.667, 0.333, 0.333): 6 O at 2.00 Å
   Co (0.000, 0.000, 0.500): 6 O at 1.93 Å
   O (0.000, 0.000, 0.373): 3 Fe at 2.00 Å, 3 Li at 2.10 Å
   O (0.333, 0.667, 0.535): 3 Co at 1.93 Å, 3 Li at 2.10 Å
b) I-4m2, 67.4 Å³ per formula unit, energy above the lowest 14.3 kcal/mol; a = 3.998 Å, c = 8.428 Å
   Li (0.500, 0.000, 0.250): 6 O at 2.00–2.30 Å
   Li (0.500, 0.500, 0.000): 6 O at 2.01–2.23 Å
   Fe (0.000, 0.000, 0.000): 6 O at 1.99–2.01 Å
   Co (0.000, 0.500, 0.250): 6 O at 1.92–2.00 Å
   O (0.000, 0.500, 0.023): 1 Co at 1.92 Å, 3 Li at 2.01–2.30 Å, 2 Fe at 2.01 Å
   O (0.000, 0.000, 0.236): 1 Fe at 1.99 Å, 3 Li at 2.00–2.23 Å, 2 Co at 2.00 Å
c) Imma, 67.0 Å³ per formula unit, energy above the lowest 3.0 kcal/mol; a = 5.711 Å, b = 5.793 Å, c = 8.097 Å
   Li (0.750, 0.250, 0.750): 6 O at 2.11–2.14 Å
   Li (0.000, 0.500, 0.000): 6 O at 2.05–2.07 Å
   Fe (0.500, 0.500, 0.000): 6 O at 2.00 Å
   Co (0.250, 0.750, 0.750): 6 O at 1.94 Å
   O (0.500, 0.976, 0.753): 2 Co at 1.94 Å, 1 Fe at 2.01 Å, 3 Li at 2.05–2.14 Å
   O (0.742, 0.250, 0.010): 1 Co at 1.94 Å, 2 Fe at 2.00 Å, 3 Li at 2.07–2.11 Å
d) P2/m, 67.2 Å³ per formula unit, energy above the lowest 2.9 kcal/mol; a = 4.938 Å, b = 2.869 Å, c = 5.029 Å, β = 109.2 °
   Li (0.000, 0.500, 0.500): 6 O at 2.12 Å
   Li (0.500, 0.000, 0.500): 6 O at 2.06 Å
   Fe (0.000, 0.000, 0.000): 6 O at 2.00 Å
   Co (0.500, 0.500, 0.000): 6 O at 1.94 Å
   O (0.729, 0.000, 0.223): 2 Co at 1.94 Å, 1 Fe at 2.01 Å, 3 Li at 2.06–2.14 Å
   O (0.252, 0.500, 0.230): 1 Co at 1.94 Å, 2 Fe at 2.00 Å, 3 Li at 2.07–2.12 Å